# Relaxed crystal structure (computed, machine-learned potential, ±0.03 eV per atom)

### Sr2FeMoO6
Space group I4/m (No. 87), 20 atoms in the conventional cell
Cell: a = 5.530 Å, c = 7.904 Å
Sr ×4 at 0.5000 0.0000 0.2500; neighbours 12 O at 2.62–2.95 Å
Fe ×2 at 0.0000 0.0000 0.0000; neighbours 6 O at 2.01 Å
Mo ×2 at 0.5000 0.5000 0.0000; neighbours 6 O at 1.93 Å
O ×4 at 0.0000 0.0000 0.2551; neighbours 1 Mo at 1.94 Å, 1 Fe at 2.02 Å, 4 Sr at 2.77 Å
O ×8 at 0.7858 0.2757 0.5000; neighbours 1 Mo at 1.93 Å, 1 Fe at 2.01 Å, 4 Sr at 2.62–2.95 Å
Volume 120.9 Å³ per formula unit, formation energy -25.93 eV per formula unit
Same arrangement of atoms: Ba2GdTaO6, Sr2GaSbO6, Sr2ZrTiO6, Ba2CaReO6

---

# Relaxed crystal structures (±1.2 kcal/mol per atom)

Mn5OF11
Space group P1 (No. 1), 17 atoms in the conventional cell
Cell: a = 5.137 Å, b = 5.679 Å, c = 8.882 Å, α = 105.26 °, β = 92.39 °, γ = 116.70 °
Mn ×1 at 0.7901 0.5497 0.5800; neighbours 6 F at 2.03–2.26 Å
Mn ×1 at 0.5515 0.0863 0.8318; neighbours 5 F at 1.84–2.24 Å, 1 O at 1.84 Å
Mn ×1 at 0.2877 0.6110 0.1145; neighbours 5 F at 2.02–2.22 Å, 1 O at 2.20 Å
Mn ×1 at 0.0282 0.0583 0.3656; neighbours 6 F at 1.81–2.18 Å
Mn ×1 at 1.0000 0.0240 0.9963; neighbours 1 O at 1.81 Å, 5 F at 1.91–2.10 Å
O ×1 at 0.8434 0.2554 0.0105; neighbours 3 Mn at 1.81–2.20 Å
F ×1 at 0.2470 0.2748 0.2013; neighbours 3 Mn at 1.94–2.18 Å
F ×1 at 0.3352 0.3159 0.5326; neighbours 2 Mn at 1.85–2.06 Å
F ×1 at 0.8471 0.2720 0.3958; neighbours 2 Mn at 1.81–2.08 Å
F ×1 at 0.7940 0.3121 0.7200; neighbours 2 Mn at 1.88–2.07 Å
F ×1 at 0.2159 0.8477 0.3048; neighbours 2 Mn at 1.84–2.02 Å
F ×1 at 0.2413 0.8401 0.9679; neighbours 3 Mn at 1.93–2.24 Å
F ×1 at 0.2353 0.8538 0.6670; neighbours 2 Mn at 1.84–2.10 Å
F ×1 at 0.3493 0.3104 0.9218; neighbours 3 Mn at 2.02–2.22 Å
F ×1 at 0.7202 0.8019 0.8017; neighbours 3 Mn at 1.91–2.26 Å
F ×1 at 0.7510 0.7847 0.4524; neighbours 2 Mn at 1.94–2.03 Å
F ×1 at 0.7506 0.8260 0.1489; neighbours 3 Mn at 2.05–2.10 Å
Volume 219.4 Å³ per formula unit, formation energy -1051 kcal/mol

BiW2Cl8O2
Space group P-1 (No. 2), 26 atoms in the conventional cell
Cell: a = 7.512 Å, b = 8.068 Å, c = 10.002 Å, α = 92.50 °, β = 100.73 °, γ = 91.01 °
Bi ×2 at 0.6374 0.6925 0.4332; neighbours 8 Cl at 2.43–3.26 Å
W ×2 at 0.7218 0.0857 0.8782; neighbours 2 O at 1.88 Å, 4 Cl at 2.36–2.40 Å, 1 W at 2.81 Å
W ×2 at 0.7788 0.9184 0.1224; neighbours 2 O at 1.88 Å, 4 Cl at 2.37–2.42 Å, 1 W at 2.81 Å
Cl ×2 at 0.7055 0.3634 0.8122; neighbours 1 W at 2.36 Å, 1 Bi at 3.22 Å
Cl ×2 at 0.6573 0.0178 0.6394; neighbours 1 W at 2.38 Å, 2 Bi at 3.25 Å
Cl ×2 at 0.7816 0.2117 0.1033; neighbours 2 W at 2.38 Å
Cl ×2 at 0.7227 0.7899 0.8982; neighbours 2 W at 2.39 Å
Cl ×2 at 0.8344 0.9862 0.3595; neighbours 1 W at 2.37 Å, 1 Bi at 2.96 Å
Cl ×2 at 0.7865 0.6353 0.1927; neighbours 1 W at 2.42 Å, 1 Bi at 2.86 Å
Cl ×2 at 0.5933 0.3700 0.3905; neighbours 2 Bi at 2.62–2.75 Å
Cl ×2 at 0.9040 0.6437 0.6038; neighbours 1 Bi at 2.43 Å
O ×2 at 0.4716 0.0825 0.8796; neighbours 2 W at 1.88 Å
O ×2 at 0.0284 0.9159 0.1221; neighbours 2 W at 1.88 Å
Volume 297.4 Å³ per formula unit, formation energy -381 kcal/mol

Rb8NdAs4S16
Space group C2 (No. 5), 58 atoms in the conventional cell
Cell: a = 21.019 Å, b = 8.966 Å, c = 10.044 Å, β = 115.79 °
Rb ×4 at 0.7555 0.0273 0.2592; neighbours 7 S at 3.33–3.50 Å
Rb ×4 at 0.7107 0.5029 0.2074; neighbours 8 S at 3.41–3.71 Å
Rb ×4 at 0.5966 0.8829 0.3580; neighbours 8 S at 3.16–3.91 Å
Rb ×4 at 0.9276 0.6166 0.1566; neighbours 9 S at 3.19–4.17 Å
Nd ×2 at 0.0000 0.9911 0.5000; neighbours 8 S at 2.89–3.04 Å
As ×4 at 0.8704 0.7968 0.6066; neighbours 4 S at 2.14–2.17 Å
As ×4 at 0.6127 0.6944 0.8635; neighbours 4 S at 2.15–2.21 Å
S ×4 at 0.9298 0.7027 0.4977; neighbours 1 As at 2.16 Å, 1 Nd at 2.97 Å, 3 Rb at 3.37–3.55 Å
S ×4 at 0.5582 0.7892 0.6467; neighbours 1 As at 2.15 Å, 1 Nd at 3.04 Å, 3 Rb at 3.34–3.48 Å
S ×4 at 0.5656 0.7711 0.0095; neighbours 1 As at 2.21 Å, 4 Rb at 3.42–3.91 Å
S ×4 at 0.9064 0.7010 0.8226; neighbours 1 As at 2.14 Å, 5 Rb at 3.27–3.58 Å
S ×4 at 0.7589 0.7564 0.4891; neighbours 1 As at 2.15 Å, 5 Rb at 3.28–3.59 Å
S ×4 at 0.7200 0.7725 0.9769; neighbours 1 As at 2.15 Å, 6 Rb at 3.41–4.17 Å
S ×4 at 0.8938 0.9588 0.1843; neighbours 1 As at 2.16 Å, 1 Nd at 2.99 Å, 3 Rb at 3.19–3.60 Å
S ×4 at 0.6042 0.5319 0.3883; neighbours 1 As at 2.17 Å, 1 Nd at 2.89 Å, 3 Rb at 3.16–3.49 Å
Volume 852.2 Å³ per formula unit, formation energy -654 kcal/mol

Na9Ca4Ta8Si3P15O72
Space group P1 (No. 1), 111 atoms in the conventional cell
Cell: a = 8.752 Å, b = 8.778 Å, c = 22.274 Å, α = 89.97 °, β = 89.86 °, γ = 60.42 °
Na: neighbours 5 to 8 O at 2.23–3.00 Å
Ca: neighbours 6 O at 2.15–2.38 Å
Ta: neighbours 6 O at 1.86–2.09 Å
Si: neighbours 4 O at 1.55–1.69 Å
P: neighbours 4 O at 1.47–1.61 Å
O: neighbours 0 to 1 P at 1.47–1.61 Å, 0 to 1 Ca at 2.15–2.38 Å, 0 to 2 Na at 2.23–3.00 Å, 0 to 1 Ta at 1.86–2.09 Å, 0 to 1 Si at 1.55–1.69 Å
Volume 1488.0 Å³ per formula unit, formation energy -7200 kcal/mol

HfTiAu2
Space group I4/mmm (No. 139), 8 atoms in the conventional cell
Cell: a = 4.242 Å, c = 7.849 Å
Hf ×2 at 0.0000 0.0000 0.5000; neighbours 8 Au at 2.89 Å, 6 Ti at 3.00–3.92 Å, 4 Hf at 4.24 Å
Ti ×2 at 0.0000 0.0000 0.0000; neighbours 8 Au at 2.89 Å, 6 Hf at 3.00–3.92 Å
Au ×4 at 0.5000 0.0000 0.2500; neighbours 4 Ti at 2.89 Å, 4 Hf at 2.89 Å, 4 Au at 3.00 Å
Volume 70.6 Å³ per formula unit, formation energy -36 kcal/mol

KBa2DyBi2O9
Space group P1 (No. 1), 30 atoms in the conventional cell
Cell: a = 6.169 Å, b = 6.555 Å, c = 14.882 Å, α = 92.78 °, β = 95.38 °, γ = 117.20 °
K ×1 at 0.7332 0.4625 0.8757; neighbours 5 O at 2.50–2.76 Å
K ×1 at 0.2438 0.5308 0.1132; neighbours 5 O at 2.52–2.90 Å
Ba ×1 at 0.5974 0.2006 0.3918; neighbours 11 O at 2.64–3.36 Å
Ba ×1 at 0.3081 0.6217 0.6198; neighbours 11 O at 2.56–3.55 Å
Ba ×1 at 0.1020 0.0656 0.7507; neighbours 8 O at 2.48–3.24 Å
Ba ×1 at 0.9325 0.9201 0.2366; neighbours 8 O at 2.76–3.14 Å
Dy ×1 at 0.6617 0.3211 0.6368; neighbours 8 O at 2.05–3.20 Å
Dy ×1 at 0.2802 0.5682 0.3301; neighbours 7 O at 2.25–2.47 Å
Bi ×1 at 0.9825 0.9132 0.4822; neighbours 7 O at 2.01–2.42 Å
Bi ×1 at 0.3807 0.7816 0.9252; neighbours 4 O at 1.99–2.46 Å
Bi ×1 at 0.9971 0.0132 0.9924; neighbours 3 O at 2.18–2.72 Å
Bi ×1 at 0.5532 0.1773 0.1600; neighbours 4 O at 2.10–2.74 Å
O ×1 at 0.3425 0.4211 0.4578; neighbours 1 O at 1.49 Å, 1 Dy at 2.25 Å, 2 Ba at 2.76–2.78 Å
O ×1 at 0.8654 0.5286 0.5246; neighbours 1 O at 1.53 Å, 1 Dy at 2.29 Å, 1 Bi at 2.42 Å, 2 Ba at 2.64–2.74 Å
O ×1 at 0.7186 0.0027 0.6437; neighbours 1 O at 1.49 Å, 1 Dy at 2.27 Å, 2 Ba at 2.58–2.60 Å
O ×1 at 0.2902 0.0269 0.5713; neighbours 1 Bi at 2.01 Å, 1 Dy at 2.30 Å, 3 Ba at 2.83–3.36 Å
O ×1 at 0.8614 0.1223 0.5705; neighbours 1 O at 1.49 Å, 1 Bi at 2.26 Å, 1 Dy at 2.40 Å, 3 Ba at 3.06–3.17 Å
O ×1 at 0.0933 0.2404 0.4171; neighbours 1 O at 1.49 Å, 1 Bi at 2.23 Å, 1 Dy at 2.43 Å, 4 Ba at 2.94–3.55 Å
O ×1 at 0.9922 0.4255 0.7452; neighbours 1 O at 1.49 Å, 1 Dy at 2.29 Å, 1 K at 2.70 Å, 2 Ba at 2.74 Å
O ×1 at 0.1219 0.6756 0.7776; neighbours 1 O at 1.49 Å, 1 Bi at 2.46 Å, 2 Ba at 2.66–2.78 Å, 1 K at 2.76 Å, 1 Dy at 3.20 Å
O ×1 at 0.4765 0.4136 0.7238; neighbours 1 Dy at 2.05 Å, 2 Ba at 2.48–2.56 Å, 1 K at 2.55 Å
O ×1 at 0.6614 0.8753 0.0636; neighbours 3 Bi at 2.24–2.74 Å, 1 K at 2.74 Å, 1 Ba at 2.86 Å
O ×1 at 0.0829 0.7262 0.0033; neighbours 2 Bi at 2.17–2.18 Å, 2 K at 2.52–2.60 Å
O ×1 at 0.3919 0.0850 0.9056; neighbours 2 Bi at 1.99–2.72 Å, 1 K at 2.50 Å, 1 Ba at 2.74 Å
O ×1 at 0.8988 0.3320 0.2428; neighbours 1 Bi at 2.12 Å, 1 Dy at 2.35 Å, 2 Ba at 2.80–2.93 Å, 1 K at 2.90 Å
O ×1 at 0.4098 0.8900 0.2338; neighbours 1 Bi at 2.10 Å, 1 Dy at 2.47 Å, 1 K at 2.62 Å, 3 Ba at 2.81–3.14 Å
O ×1 at 0.4055 0.3448 0.2495; neighbours 1 Bi at 2.19 Å, 1 Dy at 2.28 Å, 2 Ba at 2.74–2.95 Å, 1 K at 2.75 Å
O ×1 at 0.6841 0.8264 0.3881; neighbours 1 Bi at 2.04 Å, 1 Dy at 2.33 Å, 2 Ba at 2.74–2.78 Å
O ×1 at 0.7897 0.6799 0.5814; neighbours 1 O at 1.53 Å, 1 Bi at 2.19 Å, 1 Dy at 2.33 Å, 3 Ba at 2.93–3.39 Å
O ×1 at 0.1417 0.8079 0.3858; neighbours 1 Bi at 2.07 Å, 1 Dy at 2.26 Å, 2 Ba at 2.76–2.80 Å
Volume 265.1 Å³ per formula unit, formation energy -656 kcal/mol